# Crystal structures (computed, ±3 kJ/mol per atom)

Na2CaMg5Si8O22F2
Space group P1 (No. 1), 40 atoms in the conventional cell
Cell: a = 5.235 Å, b = 9.804 Å, c = 10.189 Å, α = 61.25 °, β = 83.11 °, γ = 75.55 °
Na ×1; neighbours 6 O at 2.43–2.80 Å
Na ×1; neighbours 8 O at 2.34–2.88 Å
Ca ×1; neighbours 8 O at 2.32–2.71 Å
Mg ×1; neighbours 2 F at 2.03 Å, 4 O at 2.03–2.06 Å
Mg ×1; neighbours 4 O at 2.00–2.05 Å, 2 F at 2.07 Å
Mg ×1; neighbours 6 O at 2.01–2.14 Å
Mg ×1; neighbours 6 O at 1.98–2.22 Å
Mg ×1; neighbours 2 F at 2.00 Å, 4 O at 2.03–2.05 Å
Si ×1; neighbours 4 O at 1.60–1.64 Å
Si ×1; neighbours 4 O at 1.60–1.64 Å
Si ×1; neighbours 4 O at 1.59–1.63 Å
Si ×1; neighbours 4 O at 1.59–1.63 Å
Si ×1; neighbours 4 O at 1.57–1.67 Å
Si ×1; neighbours 4 O at 1.57–1.67 Å
Si ×1; neighbours 4 O at 1.59–1.68 Å
Si ×1; neighbours 4 O at 1.59–1.68 Å
O ×1; neighbours 2 Si at 1.62–1.66 Å, 2 Na at 2.50–2.88 Å
O ×1; neighbours 2 Si at 1.62–1.66 Å, 2 Na at 2.50–2.88 Å
O ×1; neighbours 2 Si at 1.63–1.66 Å, 1 Ca at 2.71 Å
O ×1; neighbours 2 Si at 1.63–1.66 Å, 1 Ca at 2.71 Å
O ×1; neighbours 2 Si at 1.63 Å, 1 Na at 2.43 Å
O ×1; neighbours 2 Si at 1.63 Å, 1 Na at 2.43 Å
O ×1; neighbours 1 Si at 1.62 Å, 2 Mg at 2.03–2.07 Å, 1 Ca at 2.40 Å
O ×1; neighbours 1 Si at 1.62 Å, 2 Mg at 2.03–2.07 Å, 1 Ca at 2.40 Å
O ×1; neighbours 1 Si at 1.59 Å, 2 Mg at 2.00–2.06 Å, 1 Na at 2.40 Å
O ×1; neighbours 1 Si at 1.59 Å, 2 Mg at 2.00–2.06 Å, 1 Na at 2.40 Å
O ×1; neighbours 2 Si at 1.62–1.67 Å, 2 Na at 2.66–2.76 Å
O ×1; neighbours 2 Si at 1.62–1.67 Å, 2 Na at 2.66–2.80 Å
O ×1; neighbours 2 Si at 1.63–1.68 Å, 1 Ca at 2.53 Å
O ×1; neighbours 2 Si at 1.63–1.68 Å, 1 Ca at 2.54 Å
O ×1; neighbours 1 Si at 1.57 Å, 1 Mg at 1.98 Å, 1 Na at 2.34 Å
O ×1; neighbours 1 Si at 1.57 Å, 1 Mg at 1.98 Å, 1 Na at 2.34 Å
O ×1; neighbours 1 Si at 1.59 Å, 1 Mg at 2.01 Å, 1 Ca at 2.32 Å
O ×1; neighbours 1 Si at 1.59 Å, 1 Mg at 2.01 Å, 1 Ca at 2.32 Å
O ×1; neighbours 1 Si at 1.60 Å, 3 Mg at 2.05–2.14 Å
O ×1; neighbours 1 Si at 1.60 Å, 3 Mg at 2.05–2.14 Å
O ×1; neighbours 1 Si at 1.59 Å, 3 Mg at 2.03–2.21 Å
O ×1; neighbours 1 Si at 1.59 Å, 3 Mg at 2.03–2.22 Å
F ×1; neighbours 3 Mg at 2.00–2.07 Å
F ×1; neighbours 3 Mg at 2.00–2.07 Å
Volume 443.9 Å³ per formula unit, formation energy -12548 kJ/mol

Ca4Mg4P4O17F3
Space group C2 (No. 5), 64 atoms in the conventional cell
Cell: a = 12.892 Å, b = 8.739 Å, c = 6.472 Å, β = 95.44 °
Ca ×2; neighbours 9 O at 2.24–3.05 Å
Ca ×2; neighbours 1 F at 2.22 Å, 8 O at 2.40–3.04 Å
Ca ×4; neighbours 1 F at 2.21 Å, 8 O at 2.37–3.14 Å
Mg ×4; neighbours 2 F at 1.87 Å, 4 O at 2.08–2.13 Å
Mg ×4; neighbours 1 F at 1.86 Å, 5 O at 1.92–2.14 Å
P ×2; neighbours 4 O at 1.54 Å
P ×2; neighbours 4 O at 1.54 Å
P ×4; neighbours 4 O at 1.54 Å
O ×4; neighbours 1 P at 1.54 Å, 1 Mg at 2.08 Å, 2 Ca at 2.40–3.14 Å
O ×4; neighbours 1 P at 1.54 Å, 1 Mg at 2.09 Å, 2 Ca at 2.37–3.04 Å
O ×4; neighbours 1 P at 1.54 Å, 1 Mg at 2.08 Å, 2 Ca at 2.40–3.05 Å
O ×4; neighbours 1 P at 1.54 Å, 1 Mg at 2.08 Å, 2 Ca at 2.40–3.04 Å
O ×4; neighbours 1 P at 1.54 Å, 1 Mg at 2.14 Å, 2 Ca at 2.41–2.62 Å
O ×4; neighbours 1 P at 1.54 Å, 1 Mg at 2.13 Å, 2 Ca at 2.42–2.69 Å
O ×4; neighbours 1 P at 1.54 Å, 1 Mg at 2.13 Å, 2 Ca at 2.37–2.75 Å
O ×4; neighbours 1 P at 1.55 Å, 1 Mg at 2.13 Å, 2 Ca at 2.39–2.65 Å
O ×2; neighbours 2 Mg at 1.92 Å, 1 Ca at 2.24 Å
F ×2; neighbours 2 Mg at 1.87 Å, 1 Ca at 2.22 Å
F ×4; neighbours 2 Mg at 1.86 Å, 1 Ca at 2.21 Å
Volume 362.9 Å³ per formula unit, formation energy -9946 kJ/mol

CaMgPO4F
Space group C2/c (No. 15), 32 atoms in the conventional cell
Cell: a = 6.490 Å, b = 8.712 Å, c = 6.877 Å, β = 112.39 °
Ca ×4; neighbours 1 F at 2.21 Å, 8 O at 2.39–3.05 Å
Mg ×4; neighbours 2 F at 1.87 Å, 4 O at 2.08–2.12 Å
P ×4; neighbours 4 O at 1.54 Å
O ×8; neighbours 1 P at 1.54 Å, 1 Mg at 2.08 Å, 2 Ca at 2.39–3.05 Å
O ×8; neighbours 1 P at 1.54 Å, 1 Mg at 2.12 Å, 2 Ca at 2.40–2.64 Å
F ×4; neighbours 2 Mg at 1.87 Å, 1 Ca at 2.21 Å
Volume 89.9 Å³ per formula unit, formation energy -2586 kJ/mol